Crystal structures (calculated, ±0.7 kcal/mol per atom)

MgMn6O10F2
Space group P1 (No. 1), 19 atoms in the conventional cell
Cell: a = 5.044 Å, b = 5.667 Å, c = 7.345 Å, α = 80.88 °, β = 83.19 °, γ = 79.57 °
Mg ×1 at 0.9866 0.3513 0.1603
Mn ×1 at 0.4906 0.5136 0.9952
Mn ×1 at 0.5391 0.1533 0.3478
Mn ×1 at 0.5142 0.8227 0.6741
Mn ×1 at 0.1053 0.7333 0.3773
Mn ×1 at 0.9457 0.3072 0.6694
Mn ×1 at 0.9422 0.9468 0.9816
O ×1 at 0.8411 0.6345 0.5947
O ×1 at 0.8622 0.0186 0.2364
O ×1 at 0.8269 0.3002 0.9230
O ×1 at 0.6259 0.7899 0.9175
O ×1 at 0.6064 0.4584 0.2415
O ×1 at 0.6533 0.1277 0.5720
O ×1 at 0.4070 0.8726 0.4360
O ×1 at 0.3801 0.5425 0.7664
O ×1 at 0.1530 0.0037 0.7564
O ×1 at 0.1448 0.6558 0.0931
F ×1 at 0.3559 0.1946 0.1013
F ×1 at 0.1476 0.3231 0.4151
Volume 203.0 Å³ per formula unit, formation energy -917 kcal/mol

Sr6Nb7O21
Space group R-3 (No. 148), 102 atoms in the conventional cell
Cell: a = 14.952 Å, c = 6.922 Å
Sr ×18 at 0.8117 0.0465 0.3276
Nb ×18 at 0.8106 0.0471 0.8317
Nb ×3 at 0.3333 0.6667 0.1667
O ×18 at 0.6413 0.2109 0.9906
O ×18 at 0.7785 0.9254 0.9963
O ×18 at 0.7128 0.0708 0.9945
O ×9 at 0.6667 0.8333 0.3333
Volume 446.7 Å³ per formula unit, formation energy -2445 kcal/mol

AgTmSe2
Space group P2_12_12_1 (No. 19), 16 atoms in the conventional cell
Cell: a = 4.176 Å, b = 6.730 Å, c = 13.559 Å
Tm ×4 at 0.2753 0.2069 0.1292
Ag ×4 at 0.5032 0.2066 0.3761
Se ×4 at 0.7761 0.4109 0.2264
Se ×4 at 0.7704 0.0141 0.0269
Volume 95.3 Å³ per formula unit, formation energy -130 kcal/mol